## Crystal structures (calculated, ±5 kJ/mol per atom)

### Pt5InSi
Space group P4/mmm (No. 123), 7 atoms in the conventional cell
Cell: a = 3.937 Å, c = 6.998 Å
In ×1 at 0.5000 0.5000 0.0000; neighbours 12 Pt at 2.78–2.86 Å
Si ×1 at 0.0000 0.0000 0.5000; neighbours 8 Pt at 2.43 Å
Pt ×4 at 0.0000 0.5000 0.2958; neighbours 2 Si at 2.43 Å, 7 Pt at 2.78–2.86 Å, 2 In at 2.86 Å
Pt ×1 at 0.0000 0.0000 0.0000; neighbours 4 In at 2.78 Å, 8 Pt at 2.86 Å
Volume 108.5 Å³ per formula unit, formation energy -354 kJ/mol

### Sm5Pt2In4
Space group Pbam (No. 55), 22 atoms in the conventional cell
Cell: a = 8.046 Å, b = 18.194 Å, c = 3.699 Å
Sm ×4 at 0.6216 0.9179 0.0000; neighbours 2 Pt at 2.89 Å, 6 In at 3.25–3.41 Å, 6 Sm at 3.39–3.97 Å
Sm ×4 at 0.7407 0.7211 0.0000; neighbours 4 Pt at 2.95–2.98 Å, 6 In at 3.33–3.37 Å, 7 Sm at 3.70–4.47 Å
Sm ×2 at 0.5000 0.5000 0.0000; neighbours 8 In at 3.24–3.35 Å, 6 Sm at 3.39–4.47 Å
In ×4 at 0.9291 0.8500 0.5000; neighbours 2 Pt at 2.90–3.39 Å, 1 In at 3.25 Å, 8 Sm at 3.33–3.37 Å
In ×4 at 0.7905 0.5704 0.5000; neighbours 1 Pt at 2.93 Å, 8 Sm at 3.24–3.41 Å, 1 In at 3.25 Å
Pt ×4 at 0.5201 0.8045 0.5000; neighbours 6 Sm at 2.89–2.98 Å, 3 In at 2.90–3.39 Å
Volume 270.7 Å³ per formula unit, formation energy -938 kJ/mol

### Sr2Pt3In4
Space group P-62m (No. 189), 36 atoms in the conventional cell
Cell: a = 14.578 Å, c = 4.472 Å
Sr ×3 at 0.1864 0.0000 0.0000; neighbours 6 Pt at 3.30–3.49 Å, 10 In at 3.52–3.71 Å, 4 Sr at 4.47–4.71 Å
Sr ×2 at 0.6667 0.3333 0.5000; neighbours 6 Pt at 3.39 Å, 9 In at 3.65–3.66 Å, 5 Sr at 4.28–4.47 Å
Sr ×3 at 0.5525 0.0000 0.5000; neighbours 6 Pt at 2.91–3.88 Å, 8 In at 3.30–3.37 Å, 4 Sr at 4.28–4.47 Å
In ×6 at 0.4791 0.1243 0.0000; neighbours 4 Pt at 2.72–2.89 Å, 3 In at 3.12–3.14 Å, 5 Sr at 3.37–3.71 Å
In ×6 at 0.3780 0.1944 0.5000; neighbours 4 Pt at 2.67–2.78 Å, 4 In at 3.12–3.22 Å, 4 Sr at 3.30–3.65 Å
In ×1 at 0.0000 0.0000 0.5000; neighbours 3 Pt at 2.64 Å, 6 Sr at 3.52 Å
In ×3 at 0.7224 0.0000 0.0000; neighbours 4 Pt at 2.64–2.77 Å, 4 In at 3.22 Å, 4 Sr at 3.34–3.57 Å
Pt ×3 at 0.0000 0.3529 0.5000; neighbours 6 In at 2.67–2.89 Å, 3 Sr at 2.91–3.30 Å
Pt ×6 at 0.4830 0.3132 0.0000; neighbours 5 In at 2.72–2.77 Å, 4 Sr at 3.18–3.39 Å
Pt ×3 at 0.0000 0.8187 0.5000; neighbours 5 In at 2.64–2.78 Å, 5 Sr at 3.49–3.88 Å
Volume 205.7 Å³ per formula unit, formation energy -619 kJ/mol

### SrPtIn2
Space group Cmcm (No. 63), 16 atoms in the conventional cell
Cell: a = 4.453 Å, b = 10.878 Å, c = 7.805 Å
Sr ×4 at 0.5000 0.0625 0.2500; neighbours 3 Pt at 3.06–3.26 Å, 10 In at 3.39–3.57 Å, 4 Sr at 4.13–4.45 Å
In ×8 at 0.5000 0.3487 0.4462; neighbours 3 Pt at 2.76–2.80 Å, 4 In at 3.06–3.40 Å, 5 Sr at 3.39–3.57 Å
Pt ×4 at 0.0000 0.2814 0.2500; neighbours 6 In at 2.76–2.80 Å, 3 Sr at 3.06–3.26 Å
Volume 94.5 Å³ per formula unit, formation energy -279 kJ/mol